Relaxed crystal structures (computed, ±3 kJ/mol per atom)

Sm6N8O33
Space group P1 (No. 1), 47 atoms in the conventional cell
Cell: a = 8.520 Å, b = 9.135 Å, c = 9.660 Å, α = 63.88 °, β = 65.60 °, γ = 64.59 °
Sm ×1 at 0.7507 0.2023 0.1203
Sm ×1 at 0.2390 0.7975 0.8836
Sm ×1 at 0.4463 0.5864 0.2694
Sm ×1 at 0.5561 0.4153 0.7312
Sm ×1 at 0.2631 0.3064 0.1754
Sm ×1 at 0.7301 0.6920 0.8279
N ×1 at 0.4649 0.8888 0.3007
N ×1 at 0.5321 0.1132 0.7093
N ×1 at 0.1549 0.1399 0.0328
N ×1 at 0.8296 0.8569 0.9767
N ×1 at 0.8431 0.9473 0.4192
N ×1 at 0.1367 0.0569 0.5869
N ×1 at 0.1826 0.5607 0.5948
N ×1 at 0.8201 0.4523 0.4014
O ×1 at 0.4579 0.3287 0.2689
O ×1 at 0.5279 0.6845 0.7260
O ×1 at 0.3135 0.1287 1.0000
O ×1 at 0.6705 0.8693 0.0073
O ×1 at 0.0755 0.5470 0.7293
O ×1 at 0.9286 0.4713 0.2664
O ×1 at 0.4836 0.0235 0.2866
O ×1 at 0.5085 0.9793 0.7286
O ×1 at 0.5533 0.2305 0.9947
O ×1 at 0.4316 0.7587 0.0126
O ×1 at 0.7915 0.3986 0.8361
O ×1 at 0.2834 0.5701 0.1294
O ×1 at 0.0373 0.2215 0.1289
O ×1 at 0.9479 0.7755 0.8810
O ×1 at 0.1549 0.5510 0.4836
O ×1 at 0.8397 0.4707 0.5118
O ×1 at 0.7272 0.4884 0.0905
O ×1 at 0.2710 0.5139 0.9158
O ×1 at 0.5853 0.7505 0.3298
O ×1 at 0.4136 0.2532 0.6793
O ×1 at 0.8832 0.9181 0.0350
O ×1 at 0.1002 0.0774 0.9764
O ×1 at 0.6126 0.4615 0.9325
O ×1 at 0.3258 0.8922 0.2832
O ×1 at 0.6745 0.1088 0.7221
O ×1 at 0.7256 0.0908 0.4125
O ×1 at 0.2523 0.9124 0.5934
O ×1 at 0.9294 0.9128 0.2917
O ×1 at 0.0518 0.0913 0.7146
O ×1 at 0.3317 0.5862 0.5647
O ×1 at 0.6800 0.4127 0.4316
O ×1 at 0.8738 0.8437 0.5487
O ×1 at 0.1071 0.1616 0.4572
Volume 586.0 Å³ per formula unit, formation energy -5719 kJ/mol

---

Sm2N12O27
Space group P1 (No. 1), 164 atoms in the conventional cell
Cell: a = 13.132 Å, b = 13.145 Å, c = 13.321 Å, α = 89.88 °, β = 89.99 °, γ = 89.86 °
Sm: neighbours 12 O at 2.46–2.67 Å
N: neighbours 1 to 3 O at 1.07–1.28 Å
O: neighbours 1 N at 1.07–1.28 Å, 0 to 2 Sm at 2.46–2.67 Å
Volume 574.8 Å³ per formula unit, formation energy -2421 kJ/mol

---

Sn2N2O
Space group P1 (No. 1), 40 atoms in the conventional cell
Cell: a = 8.404 Å, b = 9.850 Å, c = 9.886 Å, α = 108.69 °, β = 106.68 °, γ = 107.66 °
Sn ×1 at 0.4432 0.8812 0.9009
Sn ×1 at 0.0255 0.8022 0.3574
Sn ×1 at 0.2670 0.5173 0.8192
Sn ×1 at 0.1739 0.9679 0.1224
Sn ×1 at 0.2988 0.6648 0.5283
Sn ×1 at 0.5818 0.5561 0.3771
Sn ×1 at 0.0377 0.7517 0.6943
Sn ×1 at 0.1157 0.5695 0.1353
Sn ×1 at 0.1280 0.1029 0.6629
Sn ×1 at 0.1903 0.2654 0.4430
Sn ×1 at 0.6077 0.8344 0.2541
Sn ×1 at 0.9178 0.1745 0.1081
Sn ×1 at 0.6608 0.1994 0.2994
Sn ×1 at 0.7662 0.8981 0.7392
Sn ×1 at 0.5919 0.2927 0.0191
Sn ×1 at 0.8386 0.2786 0.7770
N ×1 at 0.2153 0.9075 0.9228
N ×1 at 0.1963 0.6295 0.6872
N ×1 at 0.0783 0.7770 0.1638
N ×1 at 0.2777 0.3225 0.6778
N ×1 at 0.7664 0.6912 0.6099
N ×1 at 0.9206 0.0909 0.7272
N ×1 at 0.1721 0.1852 0.2224
N ×1 at 0.1119 0.4588 0.9231
N ×1 at 0.8682 0.3326 0.0215
N ×1 at 0.5119 0.8678 0.7127
N ×1 at 0.6178 0.3737 0.2570
N ×1 at 0.7033 0.5810 0.9305
N ×1 at 0.1520 0.8947 0.6029
N ×1 at 0.6990 0.5478 0.8118
N ×1 at 0.0804 0.6039 0.3386
N ×1 at 0.6396 0.0984 0.0711
O ×1 at 0.0510 0.0372 0.4241
O ×1 at 0.8827 0.9512 0.9656
O ×1 at 0.4821 0.7269 0.9929
O ×1 at 0.3813 0.4910 0.4709
O ×1 at 0.7501 0.7040 0.2984
O ×1 at 0.4192 0.6513 0.2789
O ×1 at 0.9367 0.2669 0.3547
O ×1 at 0.4414 0.0523 0.2961
Volume 83.5 Å³ per formula unit, formation energy -102 kJ/mol

---

Sn2N2O
Space group P1 (No. 1), 40 atoms in the conventional cell
Cell: a = 8.628 Å, b = 8.690 Å, c = 8.708 Å, α = 109.54 °, β = 109.37 °, γ = 109.15 °
Sn ×1 at 0.9909 0.4994 0.9997
Sn ×1 at 0.5351 0.7517 0.2864
Sn ×1 at 0.2449 0.7165 0.4728
Sn ×1 at 0.2446 0.2125 0.9608
Sn ×1 at 0.9571 0.2455 0.2154
Sn ×1 at 0.0038 0.0102 0.5064
Sn ×1 at 0.2880 0.5323 0.7543
Sn ×1 at 0.2128 0.9752 0.2495
Sn ×1 at 0.5127 0.5073 0.5153
Sn ×1 at 0.5000 0.0020 0.9997
Sn ×1 at 0.7646 0.0203 0.7324
Sn ×1 at 0.7281 0.4675 0.2621
Sn ×1 at 0.0359 0.7598 0.7882
Sn ×1 at 0.7590 0.7918 0.0265
Sn ×1 at 0.7371 0.2751 0.5258
Sn ×1 at 0.4662 0.2511 0.7114
N ×1 at 0.9650 0.7299 0.9965
N ×1 at 0.9720 0.5082 0.2399
N ×1 at 0.2649 0.7606 0.7326
N ×1 at 0.5168 0.7534 0.5249
N ×1 at 0.2774 0.0159 0.0448
N ×1 at 0.9968 0.0425 0.2720
N ×1 at 0.9857 0.9609 0.7293
N ×1 at 0.2335 0.9565 0.4999
N ×1 at 0.2350 0.2765 0.7423
N ×1 at 0.4557 0.2335 0.4541
N ×1 at 0.7813 0.5463 0.5435
N ×1 at 0.5473 0.5482 0.7805
N ×1 at 0.7277 0.9983 0.9498
N ×1 at 0.7262 0.2245 0.2678
N ×1 at 0.7553 0.0297 0.4824
N ×1 at 0.7308 0.2653 0.7729
O ×1 at 0.0691 0.2951 0.0306
O ×1 at 0.5004 0.7684 0.0484
O ×1 at 0.2728 0.7252 0.2056
O ×1 at 0.0437 0.4843 0.7735
O ×1 at 0.4602 0.4601 0.2172
O ×1 at 0.7632 0.7156 0.2585
O ×1 at 0.2221 0.4406 0.4619
O ×1 at 0.5162 0.2423 0.9643
Volume 63.1 Å³ per formula unit, formation energy -223 kJ/mol

---

Sn2N2O
Space group P1 (No. 1), 40 atoms in the conventional cell
Cell: a = 8.679 Å, b = 8.680 Å, c = 8.683 Å, α = 109.42 °, β = 109.46 °, γ = 109.41 °
Sn ×1 at 0.7390 0.7772 0.0251
Sn ×1 at 0.5086 0.0025 0.0077
Sn ×1 at 0.0279 0.2453 0.2762
Sn ×1 at 0.4627 0.7501 0.2123
Sn ×1 at 0.2210 0.4618 0.7535
Sn ×1 at 0.7187 0.9695 0.7477
Sn ×1 at 0.0070 0.0079 0.5104
Sn ×1 at 0.4985 0.4953 0.4858
Sn ×1 at 0.9937 0.4899 0.9986
Sn ×1 at 0.7435 0.2794 0.5292
Sn ×1 at 0.2489 0.7136 0.4642
Sn ×1 at 0.7924 0.5270 0.2507
Sn ×1 at 0.2924 0.0441 0.2624
Sn ×1 at 0.5392 0.2651 0.7914
Sn ×1 at 0.9677 0.7496 0.7044
Sn ×1 at 0.2498 0.2206 0.9666
N ×1 at 0.4588 0.7239 0.9507
N ×1 at 0.5006 0.7371 0.4606
N ×1 at 0.9627 0.2389 0.4959
N ×1 at 0.2297 0.4676 0.0088
N ×1 at 0.7735 0.5513 0.0058
N ×1 at 0.5364 0.0317 0.2706
N ×1 at 0.0501 0.7778 0.5010
N ×1 at 0.2553 0.2588 0.2208
N ×1 at 0.9624 0.0006 0.7389
N ×1 at 0.7654 0.2265 0.7633
N ×1 at 0.4935 0.2744 0.5427
N ×1 at 0.0032 0.4564 0.2324
N ×1 at 0.2752 0.2356 0.7309
N ×1 at 0.7750 0.0329 0.0309
N ×1 at 0.5379 0.2651 0.0428
N ×1 at 0.7339 0.4980 0.4579
O ×1 at 0.2825 0.5132 0.5512
O ×1 at 0.7319 0.7822 0.2802
O ×1 at 0.2240 0.9403 0.9548
O ×1 at 0.0059 0.5553 0.7802
O ×1 at 0.2165 0.7778 0.2304
O ×1 at 0.0390 0.9877 0.2698
O ×1 at 0.7252 0.7161 0.7639
O ×1 at 0.4507 0.9519 0.7292
Volume 63.0 Å³ per formula unit, formation energy -227 kJ/mol

---

Sn2N2O
Space group P1 (No. 1), 40 atoms in the conventional cell
Cell: a = 8.671 Å, b = 8.677 Å, c = 8.691 Å, α = 109.55 °, β = 109.41 °, γ = 109.26 °
Sn ×1 at 0.2147 0.9654 0.2470
Sn ×1 at 0.9974 0.5054 0.0038
Sn ×1 at 0.7601 0.7919 0.0270
Sn ×1 at 0.2479 0.7129 0.4636
Sn ×1 at 0.5317 0.7556 0.2903
Sn ×1 at 0.0286 0.7478 0.7747
Sn ×1 at 0.9992 0.0121 0.5053
Sn ×1 at 0.5040 0.0045 0.9911
Sn ×1 at 0.5107 0.5045 0.5111
Sn ×1 at 0.7187 0.4575 0.2502
Sn ×1 at 0.2893 0.5369 0.7534
Sn ×1 at 0.4756 0.2656 0.7254
Sn ×1 at 0.9572 0.2441 0.2187
Sn ×1 at 0.7339 0.2714 0.5248
Sn ×1 at 0.2507 0.2186 0.9558
Sn ×1 at 0.7768 0.0269 0.7417
N ×1 at 0.2718 0.7375 0.2270
N ×1 at 0.2646 0.7648 0.7294
N ×1 at 0.0028 0.0382 0.2747
N ×1 at 0.5298 0.7603 0.5398
N ×1 at 0.4497 0.2236 0.4559
N ×1 at 0.9663 0.5039 0.2392
N ×1 at 0.2277 0.2775 0.7299
N ×1 at 0.7350 0.9996 0.9542
N ×1 at 0.9991 0.9622 0.7338
N ×1 at 0.7727 0.5379 0.5339
N ×1 at 0.5474 0.5493 0.7800
N ×1 at 0.7239 0.2155 0.2678
N ×1 at 0.7593 0.0308 0.4889
N ×1 at 0.9640 0.7341 0.9868
N ×1 at 0.7365 0.2710 0.7755
N ×1 at 0.5044 0.2384 0.9625
O ×1 at 0.4976 0.7689 0.0454
O ×1 at 0.2250 0.9536 0.5100
O ×1 at 0.0634 0.2854 0.0194
O ×1 at 0.4501 0.4602 0.2240
O ×1 at 0.2246 0.4433 0.4575
O ×1 at 0.2832 0.0164 0.0508
O ×1 at 0.7592 0.7148 0.2579
O ×1 at 0.0459 0.4918 0.7714
Volume 63.1 Å³ per formula unit, formation energy -225 kJ/mol

---

SnN4O12
Space group P2_1/c (No. 14), 68 atoms in the conventional cell
Cell: a = 7.694 Å, b = 13.543 Å, c = 10.021 Å, β = 123.89 °
Sn ×4 at 0.3225 0.6714 0.0366
N ×4 at 0.0018 0.9359 0.3372
N ×4 at 0.6462 0.7568 0.5540
N ×4 at 0.0981 0.6712 0.4679
N ×4 at 0.5130 0.9512 0.7754
O ×4 at 0.5696 0.1301 0.2187
O ×4 at 0.7926 0.7203 0.5630
O ×4 at 0.1527 0.9195 0.3207
O ×4 at 0.0320 0.8957 0.4671
O ×4 at 0.8496 0.9822 0.2454
O ×4 at 0.1410 0.7132 0.3719
O ×4 at 0.1946 0.7119 0.6070
O ×4 at 0.9809 0.6036 0.4276
O ×4 at 0.4893 0.9633 0.6372
O ×4 at 0.5179 0.6833 0.9428
O ×4 at 0.5999 0.0085 0.8824
O ×4 at 0.5985 0.7392 0.6579
Volume 216.7 Å³ per formula unit, formation energy -725 kJ/mol

---

Sn2N2O
Space group P1 (No. 1), 40 atoms in the conventional cell
Cell: a = 8.680 Å, b = 8.694 Å, c = 8.708 Å, α = 109.56 °, β = 109.49 °, γ = 109.23 °
Sn ×1 at 0.7136 0.9760 0.7555
Sn ×1 at 0.5018 0.9931 0.9959
Sn ×1 at 0.2478 0.7837 0.5471
Sn ×1 at 0.7646 0.7246 0.9774
Sn ×1 at 0.9655 0.2358 0.2109
Sn ×1 at 0.4783 0.2544 0.7229
Sn ×1 at 0.4972 0.4899 0.4940
Sn ×1 at 0.9921 0.9969 0.4983
Sn ×1 at 0.9987 0.4996 0.9932
Sn ×1 at 0.2075 0.4664 0.7461
Sn ×1 at 0.7840 0.5423 0.2512
Sn ×1 at 0.5394 0.7501 0.2715
Sn ×1 at 0.0305 0.7385 0.7777
Sn ×1 at 0.2536 0.2952 0.0436
Sn ×1 at 0.7470 0.2074 0.4759
Sn ×1 at 0.2878 0.0380 0.2522
N ×1 at 0.7317 0.4642 0.9661
N ×1 at 0.4971 0.0411 0.7658
N ×1 at 0.9956 0.7703 0.5434
N ×1 at 0.9621 0.2349 0.9605
N ×1 at 0.7585 0.9909 0.5437
N ×1 at 0.5439 0.4988 0.2737
N ×1 at 0.2737 0.7275 0.7719
N ×1 at 0.0469 0.7844 0.0409
N ×1 at 0.0011 0.2307 0.4614
N ×1 at 0.2284 0.2625 0.2709
N ×1 at 0.7726 0.7794 0.2293
N ×1 at 0.9472 0.4576 0.7228
N ×1 at 0.7328 0.9547 0.9964
N ×1 at 0.5389 0.2672 0.5121
N ×1 at 0.2751 0.5442 0.0349
N ×1 at 0.4996 0.9668 0.2256
O ×1 at 0.4449 0.7145 0.5054
O ×1 at 0.2755 0.0537 0.9877
O ×1 at 0.0537 0.5498 0.2807
O ×1 at 0.2414 0.2274 0.7703
O ×1 at 0.7604 0.7186 0.7201
O ×1 at 0.2189 0.9883 0.4508
O ×1 at 0.4547 0.5017 0.7316
O ×1 at 0.7360 0.2787 0.2206
Volume 63.3 Å³ per formula unit, formation energy -220 kJ/mol